## Relaxed crystal structures (calculated, ±0.05 eV/atom)

CsNO3
Space group P3_1 (No. 144), 45 atoms in the conventional cell
Cell: a = 10.732 Å, c = 7.609 Å
Cs ×3 at 0.4447 0.5553 0.6485; neighbours 12 O at 3.10–3.68 Å
Cs ×3 at 0.7844 0.2301 0.6248; neighbours 12 O at 3.09–3.54 Å
Cs ×3 at 0.0980 0.8778 0.6638; neighbours 12 O at 3.08–3.50 Å
N ×3 at 0.8012 0.8974 0.8615; neighbours 3 O at 1.25 Å
N ×3 at 0.4669 0.2410 0.7611; neighbours 3 O at 1.24 Å
N ×3 at 0.1355 0.5381 0.8402; neighbours 3 O at 1.24–1.26 Å
O ×3 at 0.0133 0.7766 0.2326; neighbours 1 N at 1.25 Å, 4 Cs at 3.10–3.47 Å
O ×3 at 0.6920 0.5803 0.3907; neighbours 1 N at 1.25 Å, 4 Cs at 3.12–3.54 Å
O ×3 at 0.7766 0.4395 0.3303; neighbours 1 N at 1.26 Å, 4 Cs at 3.10–3.20 Å
O ×3 at 0.2332 0.5493 0.9422; neighbours 1 N at 1.26 Å, 4 Cs at 3.14–3.21 Å
O ×3 at 0.8943 0.8902 0.9548; neighbours 1 N at 1.26 Å, 4 Cs at 3.14–3.16 Å
O ×3 at 0.3532 0.8992 0.3786; neighbours 1 N at 1.25 Å, 4 Cs at 3.09–3.41 Å
O ×3 at 0.5340 0.9244 0.5350; neighbours 1 N at 1.24 Å, 4 Cs at 3.10–3.68 Å
O ×3 at 0.7488 0.8151 0.7331; neighbours 1 N at 1.25 Å, 4 Cs at 3.12–3.50 Å
O ×3 at 0.7229 0.1462 0.2259; neighbours 1 N at 1.24 Å, 4 Cs at 3.08–3.44 Å
Volume 84.3 Å³ per formula unit, formation energy -1.078 eV/atom
Same arrangement of atoms: RbNO3

NaZnBi
Space group P4/nmm (No. 129), 6 atoms in the conventional cell, origin choice 2
Cell: a = 4.520 Å, c = 7.495 Å
Na ×2 at 0.7500 0.7500 0.3387; neighbours 5 Bi at 3.24–3.30 Å, 4 Zn at 3.40 Å, 4 Na at 4.01 Å
Zn ×2 at 0.2500 0.7500 0.0000; neighbours 4 Bi at 2.84 Å, 4 Na at 3.40 Å
Bi ×2 at 0.7500 0.7500 0.7704; neighbours 4 Zn at 2.84 Å, 5 Na at 3.24–3.30 Å
Volume 76.6 Å³ per formula unit, formation energy -0.291 eV/atom
Same arrangement of atoms: NaZnSb

Ba2MnNbO6
Space group Pnma (No. 62), 40 atoms in the conventional cell
Cell: a = 11.527 Å, b = 7.912 Å, c = 5.780 Å
Ba ×8 at 0.3748 0.9996 0.7380; neighbours 12 O at 2.77–2.94 Å
Mn ×4 at 0.3742 0.2500 0.2392; neighbours 6 O at 1.95–2.28 Å
Nb ×4 at 0.3751 0.7500 0.2361; neighbours 6 O at 1.91–2.09 Å
O ×4 at 0.2534 0.7500 0.4604; neighbours 1 Nb at 1.91 Å, 1 Mn at 2.18 Å, 4 Ba at 2.79–2.90 Å
O ×4 at 0.5011 0.2500 0.0173; neighbours 1 Mn at 1.95 Å, 1 Nb at 2.04 Å, 4 Ba at 2.82–2.94 Å
O ×4 at 0.7499 0.7500 0.5263; neighbours 1 Mn at 1.97 Å, 1 Nb at 2.09 Å, 4 Ba at 2.80–2.89 Å
O ×4 at 0.0070 0.2500 0.9693; neighbours 1 Nb at 1.91 Å, 1 Mn at 2.28 Å, 4 Ba at 2.77–2.86 Å
O ×8 at 0.3745 0.4967 0.2321; neighbours 1 Mn at 1.95 Å, 1 Nb at 2.00 Å, 4 Ba at 2.86–2.92 Å
Volume 131.8 Å³ per formula unit, formation energy -2.986 eV/atom

ZnSeO4
Space group Cmcm (No. 63), 24 atoms in the conventional cell
Cell: a = 5.442 Å, b = 8.095 Å, c = 6.511 Å
Zn ×4 at 0.0000 0.0000 0.5000; neighbours 6 O at 2.01–2.15 Å
Se ×4 at 0.0000 0.3528 0.7500; neighbours 4 O at 1.62–1.66 Å
O ×8 at 0.7546 0.5262 0.2500; neighbours 1 Se at 1.66 Å, 2 Zn at 2.15 Å
O ×8 at 0.0000 0.2467 0.5395; neighbours 1 Se at 1.62 Å, 1 Zn at 2.01 Å
Volume 71.7 Å³ per formula unit, formation energy -1.192 eV/atom

* * *

## Relaxed crystal structures (±5 kJ/mol per atom)

### BaCu4O7
Space group P1 (No. 1), 24 atoms in the conventional cell
Cell: a = 5.683 Å, b = 5.825 Å, c = 9.968 Å, α = 95.55 °, β = 97.78 °, γ = 108.20 °
Ba ×1 at 0.7570 0.4217 0.5102; neighbours 11 O at 2.63–3.58 Å
Ba ×1 at 0.4616 0.7358 0.0581; neighbours 10 O at 2.69–3.47 Å
Cu ×1 at 0.8997 0.5707 0.8712; neighbours 4 O at 1.73–2.43 Å
Cu ×1 at 0.4501 0.8352 0.4163; neighbours 4 O at 1.84–1.94 Å
Cu ×1 at 0.0066 0.7411 0.2141; neighbours 4 O at 1.83–1.88 Å
Cu ×1 at 0.7456 0.0062 0.7266; neighbours 5 O at 1.82–2.23 Å
Cu ×1 at 0.3558 0.1912 0.8212; neighbours 5 O at 1.78–2.43 Å
Cu ×1 at 0.1741 0.3149 0.3027; neighbours 4 O at 1.81–1.87 Å
Cu ×1 at 0.1184 0.0213 0.5775; neighbours 5 O at 1.84–2.32 Å
Cu ×1 at 0.9923 0.1243 0.0452; neighbours 5 O at 1.85–2.09 Å
O ×1 at 0.9715 0.7852 0.0311; neighbours 3 Cu at 1.84–1.93 Å, 2 Ba at 2.87 Å
O ×1 at 0.7674 0.9412 0.5427; neighbours 3 Cu at 1.86–1.94 Å, 2 Ba at 2.87–2.99 Å
O ×1 at 0.0977 0.7306 0.3962; neighbours 3 Cu at 1.83–2.32 Å, 1 Ba at 2.66 Å
O ×1 at 0.7090 0.0599 0.9039; neighbours 3 Cu at 1.82–2.43 Å, 1 Ba at 2.72 Å
O ×1 at 0.3015 0.2470 0.9912; neighbours 2 Cu at 1.78–1.85 Å, 2 Ba at 2.69–3.47 Å
O ×1 at 0.2194 0.2798 0.4818; neighbours 2 Cu at 1.81–1.84 Å, 2 Ba at 2.87–3.03 Å
O ×1 at 0.9138 0.0222 0.2339; neighbours 3 Cu at 1.87–2.09 Å, 1 Ba at 2.83 Å
O ×1 at 0.0504 0.9171 0.7507; neighbours 4 Cu at 1.93–2.43 Å, 1 Ba at 3.38 Å
O ×1 at 0.4571 0.0954 0.6610; neighbours 3 Cu at 1.86–1.92 Å, 1 Ba at 2.83 Å
O ×1 at 0.0522 0.4443 0.1554; neighbours 3 Cu at 1.86–1.98 Å, 1 Ba at 2.77 Å
O ×1 at 0.4782 0.5588 0.3218; neighbours 2 Cu at 1.83 Å, 2 Ba at 2.64–2.92 Å
O ×1 at 0.5643 0.5070 0.8333; neighbours 2 Cu at 1.80–1.83 Å, 2 Ba at 2.72–3.58 Å
O ×1 at 0.4654 0.0540 0.2940; neighbours 1 Cu at 1.84 Å, 2 Ba at 2.81–2.84 Å
O ×1 at 0.9908 0.3952 0.7517; neighbours 2 Cu at 1.73–2.23 Å, 1 Ba at 2.63 Å
Volume 153.6 Å³ per formula unit, formation energy -891 kJ/mol

### Si3O8
Space group P2_12_12_1 (No. 19), 44 atoms in the conventional cell
Cell: a = 5.203 Å, b = 10.737 Å, c = 10.767 Å
Si ×4 at 0.4967 0.4130 0.5331; neighbours 4 O at 1.60 Å
Si ×4 at 0.0315 0.8088 0.5582; neighbours 4 O at 1.60 Å
Si ×4 at 0.9967 0.3189 0.6517; neighbours 4 O at 1.60 Å
O ×4 at 0.8142 0.7286 0.4887; neighbours 2 Si at 1.61 Å
O ×4 at 0.7523 0.4031 0.6161; neighbours 2 Si at 1.61 Å
O ×4 at 0.4847 0.5459 0.4668; neighbours 2 Si at 1.60 Å
O ×4 at 0.2527 0.3972 0.6230; neighbours 2 Si at 1.61 Å
O ×4 at 0.4904 0.0475 0.6584; neighbours 1 O at 1.20 Å
O ×4 at 0.4945 0.3070 0.4283; neighbours 2 Si at 1.60 Å
O ×4 at 0.0125 0.7824 0.7045; neighbours 2 Si at 1.60 Å
O ×4 at 0.5065 0.6284 0.7642; neighbours 1 O at 1.20 Å
Volume 150.4 Å³ per formula unit, formation energy -2762 kJ/mol

### Ca4Mn6Si5O28
Space group Pm (No. 6), 43 atoms in the conventional cell
Cell: a = 5.286 Å, b = 18.887 Å, c = 5.449 Å, β = 112.54 °
Ca ×2 at 0.6679 0.3999 0.2984; neighbours 7 O at 2.26–2.47 Å
Ca ×2 at 0.3094 0.0884 0.7024; neighbours 7 O at 2.30–2.96 Å
Mn ×2 at 0.4856 0.2491 0.9852; neighbours 6 O at 1.75–2.05 Å, 1 Mn at 2.81 Å
Mn ×2 at 0.0160 0.2509 0.5129; neighbours 6 O at 1.84–2.23 Å, 1 Mn at 2.81 Å
Mn ×1 at 0.6491 0.5000 0.8050; neighbours 6 O at 1.72–2.69 Å, 1 Mn at 2.80 Å
Mn ×1 at 0.1721 0.5000 0.3427; neighbours 5 O at 1.72–2.10 Å, 1 Mn at 2.80 Å
Si ×2 at 0.9964 0.3461 0.9677; neighbours 4 O at 1.60–1.67 Å
Si ×2 at 0.9913 0.1536 0.0444; neighbours 4 O at 1.60–1.65 Å
Si ×1 at 0.9221 0.0000 0.0959; neighbours 4 O at 1.60–1.68 Å
O ×2 at 0.3151 0.3242 0.1080; neighbours 1 Si at 1.61 Å, 1 Mn at 1.93 Å, 1 Ca at 2.26 Å
O ×2 at 0.1136 0.1704 0.3564; neighbours 1 Si at 1.60 Å, 1 Mn at 1.91 Å, 1 Ca at 2.35 Å
O ×2 at 0.6665 0.1708 0.9095; neighbours 1 Si at 1.62 Å, 1 Mn at 1.89 Å, 1 Ca at 2.37 Å
O ×2 at 0.8877 0.3307 0.6555; neighbours 1 Si at 1.60 Å, 1 Mn at 1.93 Å, 1 Ca at 2.26 Å
O ×2 at 0.3718 0.2827 0.6625; neighbours 2 Mn at 1.75–1.84 Å
O ×2 at 0.6414 0.2095 0.3636; neighbours 1 O at 1.31 Å, 2 Mn at 1.99–2.05 Å
O ×2 at 0.8217 0.3021 0.1156; neighbours 1 Si at 1.66 Å, 2 Mn at 1.92–2.23 Å, 1 Ca at 2.38 Å
O ×2 at 0.1605 0.1938 0.8866; neighbours 1 Si at 1.65 Å, 2 Mn at 1.90–2.17 Å, 1 Ca at 2.49 Å
O ×1 at 0.4826 0.5000 0.0216; neighbours 1 Mn at 1.72 Å, 2 Ca at 2.38 Å
O ×1 at 0.0686 0.0000 0.4131; neighbours 1 Si at 1.60 Å, 2 Ca at 2.31 Å
O ×1 at 0.5966 0.0000 0.9436; neighbours 1 Si at 1.60 Å, 2 Ca at 2.30 Å
O ×1 at 0.9388 0.5000 0.4934; neighbours 2 Mn at 1.72–2.69 Å, 2 Ca at 2.36 Å
O ×2 at 0.9460 0.4299 0.0386; neighbours 1 Si at 1.67 Å, 2 Mn at 2.07–2.10 Å, 1 Ca at 2.47 Å
O ×2 at 0.0396 0.0705 0.9845; neighbours 2 Si at 1.64–1.68 Å, 1 Ca at 2.49 Å
O ×2 at 0.4286 0.4379 0.5516; neighbours 2 Mn at 1.82–1.85 Å, 1 Ca at 2.31 Å
O ×2 at 0.6281 0.1412 0.3968; neighbours 1 O at 1.31 Å, 1 Ca at 2.96 Å
Volume 502.4 Å³ per formula unit, formation energy -10015 kJ/mol

### LaAlO3
Space group I4/mcm (No. 140), 20 atoms in the conventional cell
Cell: a = 5.326 Å, c = 7.575 Å
La ×4 at 0.0000 0.5000 0.2500; neighbours 12 O at 2.55–2.80 Å
Al ×4 at 0.0000 0.0000 0.0000; neighbours 6 O at 1.89 Å
O ×8 at 0.7740 0.2740 0.5000; neighbours 2 Al at 1.89 Å, 4 La at 2.55–2.80 Å
O ×4 at 0.5000 0.5000 0.2500; neighbours 2 Al at 1.89 Å, 4 La at 2.66 Å
Volume 53.7 Å³ per formula unit, formation energy -1806 kJ/mol
Same arrangement of atoms: BaTbO3, EuTiO3, CeAlO3, BaZrO3

### Rb2AuI
Space group Cm (No. 8), 8 atoms in the conventional cell
Cell: a = 9.613 Å, b = 8.885 Å, c = 4.819 Å, β = 119.49 °
Rb ×4 at 0.3323 0.2589 0.8314; neighbours 3 Au at 3.53–3.58 Å, 3 I at 3.57 Å
Au ×2 at 0.6598 0.0000 0.1610; neighbours 6 Rb at 3.53–3.58 Å
I ×2 at 0.1740 0.0000 0.1762; neighbours 6 Rb at 3.57 Å
Volume 179.1 Å³ per formula unit, formation energy -326 kJ/mol

### Yb4Al
Space group I4/m (No. 87), 10 atoms in the conventional cell
Cell: a = 9.312 Å, c = 3.763 Å
Yb ×8 at 0.9255 0.2657 0.0000; neighbours 2 Al at 3.18 Å, 11 Yb at 3.63–4.58 Å
Al ×2 at 0.5000 0.5000 0.0000; neighbours 8 Yb at 3.18 Å
Volume 163.1 Å³ per formula unit, formation energy -40 kJ/mol